Crystal structures (computed, ±0.05 eV per atom)

### CaH8B6O14
Space group P2_1/c (No. 14), 116 atoms in the conventional cell
Cell: a = 9.793 Å, b = 7.883 Å, c = 14.577 Å, β = 112.06 °
Ca ×4 at 0.7166 0.9441 0.6905
B ×4 at 0.7321 0.5533 0.7079
B ×4 at 0.5190 0.6080 0.7536
B ×4 at 0.3413 0.8432 0.6807
B ×4 at 0.0764 0.8459 0.6789
B ×4 at 0.1219 0.7611 0.5326
B ×4 at 0.0105 0.1154 0.7415
H ×4 at 0.3645 0.6520 0.9960
H ×4 at 0.7779 0.8085 0.5157
H ×4 at 0.1417 0.8526 0.9157
H ×4 at 0.2421 0.4943 0.5996
H ×4 at 0.1197 0.3712 0.6029
H ×4 at 0.6053 0.6669 0.9786
H ×4 at 0.3667 0.7626 0.9108
H ×4 at 0.6802 0.5485 0.5649
O ×4 at 0.3922 0.6481 0.9385
O ×4 at 0.1003 0.6958 0.7418
O ×4 at 0.0674 0.8131 0.9403
O ×4 at 0.6032 0.6496 0.7014
O ×4 at 0.3987 0.7003 0.7477
O ×4 at 0.4553 0.9665 0.6872
O ×4 at 0.2243 0.3995 0.6352
O ×4 at 0.2905 0.9622 0.8841
O ×4 at 0.1501 0.1762 0.7722
O ×4 at 0.0268 0.4626 0.8053
O ×4 at 0.2710 0.7827 0.5790
O ×4 at 0.2260 0.9297 0.7087
O ×4 at 0.0247 0.8004 0.5751
O ×4 at 0.3069 0.2006 0.4659
Volume 260.7 Å³ per formula unit, formation energy -62.65 eV per formula unit

---

### CaHB3O6
Space group Pna2_1 (No. 33), 44 atoms in the conventional cell
Cell: a = 13.455 Å, b = 6.926 Å, c = 4.366 Å
Ca ×4 at 0.5951 0.7946 0.8950
B ×4 at 0.4280 0.7127 0.4322
B ×4 at 0.7689 0.9050 0.2358
B ×4 at 0.3558 0.8446 0.9517
H ×4 at 0.5460 0.5177 0.3736
O ×4 at 0.5973 0.1195 0.7480
O ×4 at 0.4300 0.7547 0.7569
O ×4 at 0.6429 0.4509 0.8732
O ×4 at 0.6771 0.9711 0.3193
O ×4 at 0.5316 0.6543 0.3542
O ×4 at 0.7671 0.7777 0.9960
Volume 101.7 Å³ per formula unit, formation energy -30.19 eV per formula unit

---

### CaH10B2O
Space group P-1 (No. 2), 56 atoms in the conventional cell
Cell: a = 5.617 Å, b = 7.828 Å, c = 11.486 Å, α = 90.04 °, β = 90.05 °, γ = 94.33 °
Ca ×2 at 0.7462 0.3258 0.4156
Ca ×2 at 0.7471 0.8256 0.0847
B ×2 at 0.7476 0.0139 0.2945
B ×2 at 0.7446 0.5138 0.2059
B ×2 at 0.7466 0.1384 0.9272
B ×2 at 0.7480 0.6379 0.5732
H ×2 at 0.6188 0.1245 0.6320
H ×2 at 0.8941 0.6153 0.8831
H ×2 at 0.1096 0.8862 0.3832
H ×2 at 0.3776 0.3761 0.1320
H ×2 at 0.5656 0.0850 0.3139
H ×2 at 0.8944 0.5481 0.1310
H ×2 at 0.1036 0.9514 0.6301
H ×2 at 0.4370 0.4148 0.8144
H ×2 at 0.8286 0.0663 0.2019
H ×2 at 0.8245 0.5666 0.2986
H ×2 at 0.6995 0.8594 0.2942
H ×2 at 0.6963 0.3594 0.2061
H ×2 at 0.6468 0.2643 0.9558
H ×2 at 0.8743 0.6085 0.4901
H ×2 at 0.1263 0.8927 0.9903
H ×2 at 0.3518 0.2353 0.4536
H ×2 at 0.6084 0.0139 0.9070
H ×2 at 0.6096 0.5133 0.5922
H ×2 at 0.8625 0.1698 0.8397
H ×2 at 0.8645 0.6671 0.6610
O ×2 at 0.7560 0.1727 0.5891
O ×2 at 0.7590 0.6731 0.9109
Volume 125.9 Å³ per formula unit, formation energy -7.71 eV per formula unit